Crystal structures (computed, ±0.03 eV/atom)

Na2InAsF6
Space group P1 (No. 1), 10 atoms in the conventional cell
Cell: a = 5.820 Å, b = 5.876 Å, c = 6.551 Å, α = 63.82 °, β = 68.81 °, γ = 63.82 °
Na ×1 at 0.7687 0.8050 0.6005; neighbours 5 F at 2.19–2.51 Å
Na ×1 at 0.1524 0.2199 0.3828; neighbours 5 F at 2.19–2.30 Å
In ×1 at 0.4497 0.4990 0.5129; neighbours 3 F at 2.18–2.55 Å
As ×1 at 0.0199 0.9832 0.9862; neighbours 4 F at 1.75–2.03 Å
F ×1 at 0.0117 0.6519 0.1325; neighbours 1 As at 1.76 Å, 1 Na at 2.29 Å
F ×1 at 0.9734 0.9528 0.7302; neighbours 1 As at 1.88 Å, 2 Na at 2.28–2.30 Å
F ×1 at 0.0831 0.4144 0.6444; neighbours 1 In at 2.18 Å, 2 Na at 2.19–2.29 Å
F ×1 at 0.5482 0.1874 0.3655; neighbours 2 Na at 2.19–2.21 Å, 1 In at 2.20 Å
F ×1 at 0.3562 0.8737 0.8738; neighbours 1 As at 1.75 Å, 1 Na at 2.41 Å
F ×1 at 0.1369 0.9127 0.2711; neighbours 1 As at 2.03 Å, 2 Na at 2.27–2.51 Å, 1 In at 2.55 Å
Volume 176.5 Å³ per formula unit, formation energy -2.381 eV/atom

---

Rb2InAsF6
Space group P1 (No. 1), 10 atoms in the conventional cell
Cell: a = 6.175 Å, b = 6.395 Å, c = 6.612 Å, α = 64.10 °, β = 63.46 °, γ = 89.68 °
Rb ×1 at 0.2704 0.7753 0.4839; neighbours 7 F at 2.76–3.39 Å
Rb ×1 at 0.7729 0.2708 0.4631; neighbours 7 F at 2.72–3.49 Å
In ×1 at 0.5252 0.5884 0.9585; neighbours 3 F at 2.15–2.27 Å
As ×1 at 1.0000 0.9800 0.0041; neighbours 3 F at 1.75–1.80 Å
F ×1 at 0.7367 0.1068 0.1091; neighbours 1 As at 1.80 Å, 2 Rb at 2.83–3.04 Å
F ×1 at 0.1431 0.1146 0.1171; neighbours 1 As at 1.80 Å, 2 Rb at 2.88–2.96 Å
F ×1 at 0.3643 0.9002 0.7963; neighbours 1 In at 2.27 Å, 2 Rb at 2.72–2.79 Å
F ×1 at 0.6939 0.6376 0.5723; neighbours 1 In at 2.15 Å, 3 Rb at 2.72–3.39 Å
F ×1 at 0.1372 0.2448 0.7076; neighbours 1 As at 1.75 Å, 3 Rb at 2.99–3.49 Å
F ×1 at 0.8564 0.8814 0.7880; neighbours 1 In at 2.26 Å, 2 Rb at 2.72–2.76 Å
Volume 204.2 Å³ per formula unit, formation energy -2.430 eV/atom

---

K3AsF6
Space group Fm-3m (No. 225), 40 atoms in the conventional cell
Cell: a = 8.962 Å
K ×8 at 0.2500 0.2500 0.7500; neighbours 12 F at 3.18 Å
K ×4 at 0.0000 0.0000 0.0000; neighbours 6 F at 2.45 Å
As ×4 at 0.5000 0.0000 0.0000; neighbours 6 F at 2.03 Å
F ×24 at 0.5000 0.5000 0.7262; neighbours 1 As at 2.03 Å, 5 K at 2.45–3.18 Å
Volume 180.0 Å³ per formula unit, formation energy -2.586 eV/atom
Same arrangement of atoms: K3InI6, K3RhF6, Cs3CeF6, K3SmCl6

---

K3AsF6
Space group R-3m (No. 166), 30 atoms in the conventional cell
Cell: a = 10.457 Å, c = 8.507 Å
K ×9 at 0.1667 0.3333 0.8333; neighbours 6 F at 2.65–2.81 Å
As ×3 at 0.3333 0.6667 0.6667; neighbours 6 F at 2.04 Å
F ×18 at 0.4749 0.2375 0.4601; neighbours 1 As at 2.04 Å, 3 K at 2.65–2.81 Å
Volume 268.5 Å³ per formula unit, formation energy -2.530 eV/atom
Same arrangement of atoms: K3RhF6, Rb3RuF6, K3IrF6, K3RuF6

---

KAs2F7
Space group P2_1/c (No. 14), 40 atoms in the conventional cell
Cell: a = 10.752 Å, b = 7.282 Å, c = 8.621 Å, β = 110.47 °
K ×4 at 0.4205 0.3467 0.2781; neighbours 10 F at 2.65–3.10 Å
As ×4 at 0.2733 0.8178 0.3335; neighbours 4 F at 1.75–1.92 Å
As ×4 at 0.0959 0.3266 0.3779; neighbours 3 F at 1.73 Å
F ×4 at 0.1362 0.9970 0.3017; neighbours 1 As at 1.91 Å
F ×4 at 0.3227 0.8732 0.5434; neighbours 1 As at 1.75 Å, 2 K at 2.81–3.10 Å
F ×4 at 0.3652 0.9932 0.2862; neighbours 1 As at 1.75 Å, 2 K at 2.65–2.77 Å
F ×4 at 0.1118 0.9440 0.9411; neighbours 1 As at 1.75 Å
F ×4 at 0.1272 0.1236 0.6984; neighbours 1 As at 1.73 Å, 1 K at 2.99 Å
F ×4 at 0.2646 0.2071 0.9851; neighbours 1 As at 1.74 Å, 2 K at 2.70–2.87 Å
F ×4 at 0.4375 0.8160 0.8983; neighbours 1 As at 1.92 Å, 3 K at 2.65–2.77 Å
Volume 158.1 Å³ per formula unit, formation energy -2.444 eV/atom

---

K2LiAsF6
Space group Fm-3m (No. 225), 40 atoms in the conventional cell
Cell: a = 8.137 Å
K ×8 at 0.7500 0.7500 0.2500; neighbours 12 F at 2.88 Å
Li ×4 at 0.0000 0.0000 0.0000; neighbours 6 F at 2.03 Å
As ×4 at 0.5000 0.0000 0.0000; neighbours 6 F at 2.04 Å
F ×24 at 0.7501 0.0000 0.0000; neighbours 1 Li at 2.03 Å, 1 As at 2.04 Å, 4 K at 2.88 Å
Volume 134.7 Å³ per formula unit, formation energy -2.683 eV/atom
Same arrangement of atoms: CoPb2NbO6, Cs2CuTmCl6, K2AgGaI6, Cs2NaUBr6